## Relaxed crystal structures (calculated, ±0.03 eV per atom)

### MoO3
Space group P1 (No. 1), 100 atoms in the conventional cell
Cell: a = 10.726 Å, b = 10.852 Å, c = 13.755 Å, α = 87.83 °, β = 86.51 °, γ = 85.24 °
Mo: neighbours 4 to 6 O at 1.66–2.50 Å
O: neighbours 1 to 3 Mo at 1.66–2.50 Å
Volume 63.7 Å³ per formula unit, formation energy -7.33 eV per formula unit

---

### MoO2
Space group P2_1/c (No. 14), 12 atoms in the conventional cell
Cell: a = 5.522 Å, b = 4.846 Å, c = 5.615 Å, β = 119.98 °
Mo ×4 at 0.2695 0.9925 0.2861; neighbours 6 O at 1.96–2.07 Å, 1 Mo at 2.48 Å
O ×4 at 0.3884 0.2824 0.1222; neighbours 3 Mo at 1.96–1.99 Å
O ×4 at 0.1090 0.8024 0.9088; neighbours 3 Mo at 1.98–2.07 Å
Volume 32.5 Å³ per formula unit, formation energy -6.09 eV per formula unit

---

### MoO2
Space group Cm (No. 8), 12 atoms in the conventional cell
Cell: a = 4.847 Å, b = 2.798 Å, c = 10.023 Å, β = 99.27 °
Mo ×2 at 0.9693 0.5000 0.7500; neighbours 6 O at 2.02 Å, 6 Mo at 2.80 Å
Mo ×2 at 0.9768 0.0000 0.2500; neighbours 6 O at 2.02 Å, 6 Mo at 2.80 Å
O ×2 at 0.6844 0.0000 0.3729; neighbours 3 Mo at 2.02 Å
O ×2 at 0.1769 0.0000 0.8730; neighbours 3 Mo at 2.02 Å
O ×2 at 0.6025 0.0000 0.1271; neighbours 3 Mo at 2.02 Å
O ×2 at 0.0950 0.0000 0.6271; neighbours 3 Mo at 2.02 Å
Volume 33.5 Å³ per formula unit, formation energy -5.80 eV per formula unit

---

### MoO3
Space group Cm (No. 8), 16 atoms in the conventional cell
Cell: a = 9.934 Å, b = 3.493 Å, c = 6.943 Å, β = 90.48 °
Mo ×2 at 0.5320 0.0000 0.2782; neighbours 5 O at 1.68–2.19 Å
Mo ×2 at 0.9678 0.5000 0.7775; neighbours 5 O at 1.68–2.19 Å
O ×2 at 0.9097 0.5000 0.5386; neighbours 2 Mo at 1.75–2.19 Å
O ×2 at 0.5902 0.0000 0.0407; neighbours 2 Mo at 1.75–2.19 Å
O ×2 at 0.6734 0.0000 0.4117; neighbours 1 Mo at 1.68 Å
O ×2 at 0.8264 0.5000 0.9077; neighbours 1 Mo at 1.68 Å
O ×2 at 0.5408 0.5000 0.7733; neighbours 2 Mo at 1.89 Å
O ×2 at 0.9589 0.0000 0.2723; neighbours 2 Mo at 1.89 Å
Volume 60.2 Å³ per formula unit, formation energy -7.33 eV per formula unit